# Relaxed crystal structures (computed, ±0.03 eV per atom)

Ag2O
Space group Pn-3m (No. 224), 6 atoms in the conventional cell, origin choice 2
Cell: a = 4.729 Å
Ag ×4 at 0.0000 0.0000 0.5000
O ×2 at 0.7500 0.7500 0.7500
Volume 52.9 Å³ per formula unit, formation energy -0.36 eV per formula unit

Tl4PbI6
Space group Pbam (No. 55), 22 atoms in the conventional cell
Cell: a = 9.760 Å, b = 18.821 Å, c = 4.523 Å
Tl ×4 at 0.3962 0.9199 0.5000
Tl ×4 at 0.7935 0.2956 0.5000
Pb ×2 at 0.0000 0.0000 0.0000
I ×4 at 0.5913 0.2143 0.0000
I ×4 at 0.4388 0.3826 0.5000
I ×4 at 0.8069 0.4448 0.0000
Volume 415.4 Å³ per formula unit, formation energy -7.04 eV per formula unit